Relaxed crystal structures (computed, ±3 kJ/mol per atom)

Li4Co5Ni3O16
Space group Cm (No. 8), 56 atoms in the conventional cell
Cell: a = 9.645 Å, b = 5.576 Å, c = 8.984 Å, β = 90.26 °
Li ×2 at 0.3325 0.0000 0.8969; neighbours 4 O at 1.86–1.89 Å
Li ×2 at 0.0016 0.0000 0.9988; neighbours 4 O at 1.70–1.86 Å
Li ×2 at 0.0023 0.0000 0.4962; neighbours 4 O at 1.69–1.82 Å
Li ×2 at 0.6666 0.0000 0.3956; neighbours 4 O at 1.86–1.93 Å
Co ×4 at 0.4166 0.2456 0.2120; neighbours 6 O at 1.84–1.91 Å
Co ×2 at 0.3373 0.0000 0.4851; neighbours 6 O at 1.91–1.95 Å
Co ×2 at 0.8322 0.0000 0.7142; neighbours 6 O at 1.85–1.92 Å
Co ×2 at 0.6700 0.0000 0.9852; neighbours 6 O at 1.91–1.93 Å
Ni ×2 at 0.1713 0.0000 0.2139; neighbours 6 O at 1.83–1.92 Å
Ni ×4 at 0.5862 0.2457 0.7143; neighbours 6 O at 1.83–1.92 Å
O ×4 at 0.4209 0.2556 0.5970; neighbours 1 Li at 1.82 Å, 1 Ni at 1.91 Å, 2 Co at 1.92 Å
O ×2 at 0.4809 0.0000 0.3395; neighbours 1 Li at 1.86 Å, 3 Co at 1.89–1.91 Å
O ×2 at 0.3327 0.0000 0.1077; neighbours 1 Ni at 1.83 Å, 2 Co at 1.84 Å, 1 Li at 1.89 Å
O ×2 at 0.0029 0.0000 0.3079; neighbours 1 Li at 1.69 Å, 1 Ni at 1.83 Å, 2 Co at 1.85 Å
O ×2 at 0.0032 0.0000 0.8091; neighbours 1 Li at 1.70 Å, 2 Ni at 1.84 Å, 1 Co at 1.85 Å
O ×4 at 0.2616 0.2197 0.3408; neighbours 1 Li at 1.88 Å, 1 Ni at 1.88 Å, 2 Co at 1.90–1.93 Å
O ×2 at 0.8354 0.0000 0.1025; neighbours 1 Li at 1.86 Å, 3 Co at 1.89 Å
O ×2 at 0.1658 0.0000 0.5987; neighbours 1 Li at 1.82 Å, 2 Ni at 1.92 Å, 1 Co at 1.95 Å
O ×4 at 0.7419 0.2201 0.8412; neighbours 1 Li at 1.86 Å, 1 Ni at 1.89 Å, 2 Co at 1.89–1.92 Å
O ×2 at 0.6667 0.0000 0.6103; neighbours 2 Ni at 1.83 Å, 1 Co at 1.85 Å, 1 Li at 1.93 Å
O ×4 at 0.5835 0.2534 0.0980; neighbours 1 Li at 1.82 Å, 2 Co at 1.91–1.93 Å, 1 Ni at 1.92 Å
O ×2 at 0.5210 0.0000 0.8413; neighbours 1 Li at 1.89 Å, 2 Ni at 1.89 Å, 1 Co at 1.93 Å
Volume 241.6 Å³ per formula unit, formation energy -3724 kJ/mol

---

Li5Co5Ni2O12
Space group C2 (No. 5), 48 atoms in the conventional cell
Cell: a = 4.945 Å, b = 8.526 Å, c = 9.526 Å, β = 100.22 °
Li ×4 at 0.7521 0.9198 0.2450; neighbours 6 O at 1.98–2.17 Å
Li ×4 at 0.7545 0.0818 0.7555; neighbours 6 O at 1.97–2.19 Å
Li ×2 at 0.5000 0.4168 0.0000; neighbours 6 O at 2.03–2.07 Å
Co ×2 at 0.5000 0.5862 0.5000; neighbours 6 O at 1.91–1.94 Å
Co ×2 at 0.5000 0.9214 0.5000; neighbours 6 O at 1.92–1.94 Å
Co ×4 at 0.7423 0.2554 0.2444; neighbours 6 O at 1.97–2.13 Å
Co ×2 at 0.5000 0.0802 0.0000; neighbours 6 O at 1.91–1.94 Å
Ni ×2 at 0.5000 0.7485 0.0000; neighbours 6 O at 1.89–2.03 Å
Ni ×2 at 0.5000 0.2533 0.5000; neighbours 6 O at 2.02–2.05 Å
O ×4 at 0.6059 0.7537 0.3872; neighbours 3 Co at 1.92–2.05 Å, 1 Ni at 2.05 Å, 2 Li at 2.17–2.19 Å
O ×4 at 0.6069 0.9099 0.8859; neighbours 1 Ni at 1.89 Å, 2 Co at 1.94–2.04 Å, 3 Li at 1.98–2.13 Å
O ×4 at 0.8609 0.9266 0.6142; neighbours 3 Co at 1.92–2.11 Å, 2 Li at 2.02–2.13 Å, 1 Ni at 2.03 Å
O ×4 at 0.8622 0.0930 0.1118; neighbours 1 Ni at 1.90 Å, 2 Co at 1.92–2.03 Å, 3 Li at 2.03–2.09 Å
O ×4 at 0.6402 0.0808 0.3868; neighbours 3 Co at 1.91–2.13 Å, 1 Ni at 2.02 Å, 2 Li at 2.07–2.17 Å
O ×4 at 0.6190 0.2358 0.8802; neighbours 2 Co at 1.91–1.97 Å, 3 Li at 1.97–2.14 Å, 1 Ni at 2.03 Å
Volume 197.6 Å³ per formula unit, formation energy -3649 kJ/mol